Crystal structure (computed, ±3 kJ/mol per atom)

### Na3N2O9
Space group P1 (No. 1), 14 atoms in the conventional cell
Cell: a = 3.409 Å, b = 6.019 Å, c = 10.066 Å, α = 74.59 °, β = 84.38 °, γ = 81.76 °
Na ×1 at 0.1183 0.5386 0.0645; neighbours 6 O at 2.31–2.78 Å
Na ×1 at 0.1448 0.1422 0.5255; neighbours 7 O at 2.26–2.97 Å
Na ×1 at 0.0537 0.0326 0.8656; neighbours 6 O at 2.30–2.64 Å
N ×1 at 0.7805 0.2831 0.2548; neighbours 2 O at 1.25–1.26 Å
N ×1 at 0.3146 0.5544 0.7328; neighbours 3 O at 1.21–1.38 Å
O ×1 at 0.2007 0.7474 0.2740; neighbours 1 O at 1.20 Å, 1 Na at 2.78 Å
O ×1 at 0.0862 0.6691 0.3921; neighbours 1 O at 1.20 Å
O ×1 at 0.2768 0.7650 0.6955; neighbours 1 N at 1.21 Å, 2 Na at 2.47–2.64 Å
O ×1 at 0.6515 0.2382 0.1542; neighbours 1 N at 1.25 Å, 2 Na at 2.43–2.51 Å
O ×1 at 0.5773 0.2057 0.6844; neighbours 1 O at 1.42 Å, 4 Na at 2.41–2.55 Å
O ×1 at 0.6768 0.1614 0.3724; neighbours 1 N at 1.26 Å, 2 Na at 2.26–2.30 Å
O ×1 at 0.5444 0.4510 0.6400; neighbours 1 N at 1.38 Å, 1 O at 1.42 Å, 2 Na at 2.93–2.97 Å
O ×1 at 0.5820 0.7930 0.9714; neighbours 4 Na at 2.30–2.32 Å
O ×1 at 0.1778 0.4335 0.8381; neighbours 1 N at 1.21 Å, 2 Na at 2.45–2.51 Å
Volume 196.7 Å³ per formula unit, formation energy -825 kJ/mol

* * *

Crystal structures (±0.05 eV per atom)

Be2RuCo
Space group Immm (No. 71), 8 atoms in the conventional cell
Cell: a = 3.019 Å, b = 3.966 Å, c = 6.877 Å
Be ×4 at 0.0000 0.0000 0.7559; neighbours 4 Co at 2.26–2.65 Å, 4 Ru at 2.32–2.60 Å
Co ×2 at 0.5000 0.0000 0.0000; neighbours 8 Be at 2.26–2.65 Å, 6 Ru at 2.49–3.44 Å, 2 Co at 3.02 Å
Ru ×2 at 0.5000 0.0000 0.5000; neighbours 8 Be at 2.32–2.60 Å, 6 Co at 2.49–3.44 Å, 2 Ru at 3.02 Å
Volume 41.2 Å³ per formula unit, formation energy -0.24 eV per formula unit

CdTaBF10
Space group P2_1/c (No. 14), 52 atoms in the conventional cell
Cell: a = 8.216 Å, b = 9.341 Å, c = 8.797 Å, β = 94.42 °
Ta ×4 at 0.8333 0.0675 0.7441; neighbours 6 F at 1.85–1.94 Å
Cd ×4 at 0.6772 0.4760 0.7816; neighbours 8 F at 2.26–2.41 Å
B ×4 at 0.4310 0.2700 0.4929; neighbours 4 F at 1.39 Å
F ×4 at 0.5071 0.1825 0.3909; neighbours 1 B at 1.40 Å, 1 Cd at 2.30 Å
F ×4 at 0.3266 0.3661 0.4133; neighbours 1 B at 1.39 Å, 1 Cd at 2.26 Å
F ×4 at 0.3397 0.1844 0.5843; neighbours 1 B at 1.39 Å, 1 Cd at 2.29 Å
F ×4 at 0.5492 0.3461 0.5809; neighbours 1 B at 1.39 Å, 1 Cd at 2.33 Å
F ×4 at 0.8610 0.0787 0.9551; neighbours 1 Ta at 1.86 Å
F ×4 at 0.7964 0.0756 0.5239; neighbours 1 Ta at 1.94 Å, 1 Cd at 2.33 Å
F ×4 at 0.6004 0.0617 0.7479; neighbours 1 Ta at 1.92 Å, 1 Cd at 2.41 Å
F ×4 at 0.0622 0.0702 0.7204; neighbours 1 Ta at 1.91 Å, 1 Cd at 2.32 Å
F ×4 at 0.8369 0.8697 0.7398; neighbours 1 Ta at 1.85 Å
F ×4 at 0.8233 0.2751 0.7430; neighbours 1 Ta at 1.94 Å, 1 Cd at 2.27 Å
Volume 168.3 Å³ per formula unit, formation energy -40.21 eV per formula unit

RbMg14Sn
Space group Amm2 (No. 38), 32 atoms in the conventional cell
Cell: a = 10.502 Å, b = 6.795 Å, c = 11.044 Å
Rb ×2 at 0.0000 0.0000 0.8645; neighbours 12 Mg at 3.22–4.11 Å, 2 Sn at 3.41 Å
Mg ×2 at 0.5000 0.5000 0.8272; neighbours 12 Mg at 3.10–3.40 Å
Mg ×2 at 0.5000 0.0000 0.8336; neighbours 12 Mg at 3.15–3.40 Å
Mg ×4 at 0.0000 0.2223 0.6005; neighbours 7 Mg at 3.02–3.47 Å, 2 Sn at 3.21–3.30 Å, 2 Rb at 3.22–3.28 Å
Mg ×4 at 0.5000 0.2522 0.5833; neighbours 12 Mg at 3.13–3.43 Å
Mg ×8 at 0.2636 0.2362 0.4105; neighbours 9 Mg at 3.10–3.47 Å, 1 Sn at 3.31 Å, 1 Rb at 3.34 Å
Mg ×4 at 0.2426 0.5000 0.6563; neighbours 1 Sn at 3.22 Å, 11 Mg at 3.23–3.40 Å, 1 Rb at 4.11 Å
Mg ×4 at 0.2621 0.0000 0.6595; neighbours 11 Mg at 3.14–3.40 Å, 1 Rb at 3.56 Å
Sn ×2 at 0.0000 0.5000 0.8351; neighbours 10 Mg at 3.21–3.31 Å, 2 Rb at 3.41 Å
Volume 394.1 Å³ per formula unit, formation energy 1.47 eV per formula unit

Ho4FeS7
Space group Cm (No. 8), 24 atoms in the conventional cell
Cell: a = 12.339 Å, b = 3.771 Å, c = 11.322 Å, β = 105.63 °
Ho ×2 at 0.3102 0.0000 0.2159; neighbours 8 S at 2.69–3.28 Å
Ho ×2 at 0.1967 0.5000 0.8032; neighbours 7 S at 2.69–2.96 Å
Ho ×2 at 0.0042 0.0000 0.0068; neighbours 6 S at 2.63–2.69 Å
Ho ×2 at 0.3859 0.5000 0.5650; neighbours 6 S at 2.63–2.77 Å
Fe ×2 at 0.1110 0.0000 0.4236; neighbours 6 S at 2.45–2.62 Å
S ×2 at 0.2520 0.0000 0.6365; neighbours 1 Fe at 2.56 Å, 4 Ho at 2.77–2.88 Å
S ×2 at 0.2275 0.5000 0.3539; neighbours 2 Fe at 2.62 Å, 3 Ho at 2.65–2.81 Å
S ×2 at 0.1662 0.5000 0.0536; neighbours 5 Ho at 2.69–2.96 Å
S ×2 at 0.3432 0.0000 0.9474; neighbours 5 Ho at 2.69–3.17 Å
S ×2 at 0.4683 0.5000 0.2256; neighbours 1 Fe at 2.45 Å, 3 Ho at 2.63–2.69 Å
S ×2 at 0.0379 0.0000 0.7840; neighbours 4 Ho at 2.66–2.69 Å
S ×2 at 0.4969 0.0000 0.4844; neighbours 2 Fe at 2.56 Å, 3 Ho at 2.63–3.28 Å
Volume 253.7 Å³ per formula unit, formation energy -24.59 eV per formula unit

TlMnO3
Space group Pnma (No. 62), 20 atoms in the conventional cell
Cell: a = 5.582 Å, b = 7.572 Å, c = 5.291 Å
Mn ×4 at 0.0000 0.0000 0.0000; neighbours 6 O at 1.90–2.15 Å
Tl ×4 at 0.0615 0.2500 0.4839; neighbours 8 O at 2.20–2.68 Å
O ×4 at 0.0498 0.7500 0.1147; neighbours 2 Mn at 2.01 Å, 2 Tl at 2.21–2.28 Å
O ×8 at 0.1761 0.5578 0.7035; neighbours 2 Mn at 1.90–2.15 Å, 3 Tl at 2.20–2.68 Å
Volume 55.9 Å³ per formula unit, formation energy -7.13 eV per formula unit

H2Si2O3
Space group R-3 (No. 148), 84 atoms in the conventional cell
Cell: a = 8.981 Å, c = 14.982 Å
Si ×18 at 0.8888 0.6797 0.4401; neighbours 1 H at 1.45 Å, 3 O at 1.62 Å
Si ×6 at 0.0000 0.0000 0.3203; neighbours 1 H at 1.45 Å, 3 O at 1.62 Å
H ×18 at 0.8273 0.5057 0.4082; neighbours 1 Si at 1.45 Å
H ×6 at 0.0000 0.0000 0.2235; neighbours 1 Si at 1.45 Å
O ×18 at 0.8042 0.8904 0.6435; neighbours 2 Si at 1.62 Å
O ×18 at 0.6788 0.9295 0.4911; neighbours 2 Si at 1.62 Å
Volume 87.2 Å³ per formula unit, formation energy -14.14 eV per formula unit

Na7CaNb3Si6O24
Space group P3 (No. 143), 123 atoms in the conventional cell
Cell: a = 9.046 Å, c = 21.903 Å
Na ×3 at 0.6298 0.0130 0.2403; neighbours 7 O at 2.33–2.89 Å
Na ×3 at 0.6201 0.6115 0.7452; neighbours 7 O at 2.33–3.03 Å
Na ×3 at 0.3288 0.3377 0.5945; neighbours 7 O at 2.29–3.00 Å
Na ×3 at 0.3229 0.9839 0.0950; neighbours 8 O at 2.35–3.03 Å
Na ×3 at 0.9652 0.2909 0.4142; neighbours 8 O at 2.26–3.04 Å
Na ×1 at 0.0000 0.0000 0.5009; neighbours 6 O at 2.34–2.47 Å
Na ×1 at 0.0000 0.0000 0.0024; neighbours 6 O at 2.49–2.53 Å
Na ×1 at 0.6667 0.3333 0.8323; neighbours 6 O at 2.43–2.46 Å
Na ×1 at 0.6667 0.3333 0.3225; neighbours 6 O at 2.34–2.58 Å
Na ×1 at 0.3333 0.6667 0.1624; neighbours 6 O at 2.45–2.60 Å
Na ×1 at 0.3333 0.6667 0.6647; neighbours 6 O at 2.42–2.60 Å
Ca ×1 at 0.0000 0.0000 0.3632; neighbours 6 O at 2.15–2.39 Å
Ca ×1 at 0.6667 0.3333 0.6850; neighbours 6 O at 2.27–2.32 Å
Ca ×1 at 0.6667 0.3333 0.1780; neighbours 6 O at 2.25–2.27 Å
Nb ×1 at 0.0000 0.0000 0.8604; neighbours 6 O at 1.93–1.99 Å
Nb ×1 at 0.0000 0.0000 0.6468; neighbours 6 O at 1.91–2.04 Å
Nb ×1 at 0.0000 0.0000 0.1520; neighbours 6 O at 1.90–2.08 Å
Nb ×1 at 0.6667 0.3333 0.9768; neighbours 6 O at 1.96–2.00 Å
Nb ×1 at 0.6667 0.3333 0.4777; neighbours 6 O at 1.96–2.01 Å
Nb ×1 at 0.3333 0.6667 0.0128; neighbours 6 O at 1.90–2.01 Å
Nb ×1 at 0.3333 0.6667 0.5154; neighbours 6 O at 1.88–2.03 Å
Nb ×1 at 0.3333 0.6667 0.3087; neighbours 6 O at 1.97–1.99 Å
Nb ×1 at 0.3333 0.6667 0.8122; neighbours 6 O at 1.91–2.06 Å
Si ×3 at 0.2920 0.9945 0.2569; neighbours 4 O at 1.57–1.70 Å
Si ×3 at 0.2796 0.2913 0.7533; neighbours 4 O at 1.58–1.68 Å
Si ×3 at 0.9743 0.3366 0.5821; neighbours 4 O at 1.59–1.67 Å
Si ×3 at 0.9723 0.6352 0.0814; neighbours 4 O at 1.58–1.65 Å
Si ×3 at 0.6272 0.6585 0.9132; neighbours 4 O at 1.60–1.67 Å
Si ×3 at 0.6127 0.9606 0.4173; neighbours 4 O at 1.58–1.64 Å
O ×3 at 0.2093 0.9918 0.3200; neighbours 1 Si at 1.57 Å, 1 Ca at 2.15 Å, 1 Na at 2.26 Å
O ×3 at 0.1564 0.1874 0.8092; neighbours 1 Si at 1.60 Å, 1 Nb at 1.93 Å
O ×3 at 0.8032 0.9668 0.6908; neighbours 1 Si at 1.68 Å, 1 Nb at 1.91 Å, 2 Na at 2.53–3.03 Å
O ×3 at 0.8057 0.8402 0.1972; neighbours 1 Si at 1.70 Å, 1 Nb at 1.90 Å, 2 Na at 2.64–2.89 Å
O ×3 at 0.9202 0.4027 0.6404; neighbours 1 Si at 1.59 Å, 1 Ca at 2.27 Å, 2 Na at 2.37–2.42 Å
O ×3 at 0.9262 0.5181 0.1401; neighbours 1 Si at 1.58 Å, 1 Ca at 2.25 Å, 2 Na at 2.33–2.36 Å
O ×3 at 0.4765 0.3151 0.0259; neighbours 1 Si at 1.65 Å, 1 Nb at 1.96 Å, 1 Na at 3.00 Å
O ×3 at 0.4758 0.1554 0.5248; neighbours 1 Si at 1.67 Å, 1 Nb at 1.96 Å, 2 Na at 2.72–3.00 Å
O ×3 at 0.5143 0.6639 0.9694; neighbours 1 Si at 1.62 Å, 1 Nb at 1.90 Å, 1 Na at 3.03 Å
O ×3 at 0.4666 0.8681 0.4703; neighbours 1 Si at 1.64 Å, 1 Nb at 1.88 Å, 1 Na at 2.71 Å
O ×3 at 0.1361 0.6416 0.3553; neighbours 1 Si at 1.64 Å, 1 Nb at 1.97 Å, 2 Na at 2.81–3.04 Å
O ×3 at 0.1371 0.4890 0.8526; neighbours 1 Si at 1.67 Å, 1 Nb at 1.91 Å, 1 Na at 2.63 Å
O ×3 at 0.0431 0.8237 0.4337; neighbours 1 Si at 1.58 Å, 3 Na at 2.34–2.66 Å, 1 Ca at 2.39 Å
O ×3 at 0.0111 0.1845 0.9134; neighbours 1 Si at 1.62 Å, 1 Nb at 1.99 Å, 1 Na at 2.53 Å
O ×3 at 0.9563 0.1484 0.5876; neighbours 1 Si at 1.63 Å, 1 Nb at 2.04 Å, 3 Na at 2.31–2.92 Å
O ×3 at 0.9613 0.8096 0.0902; neighbours 1 Si at 1.64 Å, 1 Nb at 2.08 Å, 3 Na at 2.36–2.84 Å
O ×3 at 0.7087 0.1630 0.7542; neighbours 1 Si at 1.58 Å, 1 Ca at 2.32 Å, 3 Na at 2.33–2.52 Å
O ×3 at 0.6956 0.5316 0.2478; neighbours 1 Si at 1.58 Å, 1 Ca at 2.27 Å, 3 Na at 2.34–2.45 Å
O ×3 at 0.6415 0.4893 0.9182; neighbours 1 Si at 1.60 Å, 1 Nb at 2.00 Å, 1 Na at 2.43 Å
O ×3 at 0.6473 0.1566 0.4178; neighbours 1 Si at 1.64 Å, 1 Nb at 2.01 Å, 3 Na at 2.50–2.58 Å
O ×3 at 0.3064 0.4791 0.0686; neighbours 1 Si at 1.64 Å, 1 Nb at 2.01 Å, 3 Na at 2.35–2.84 Å
O ×3 at 0.2942 0.8224 0.5714; neighbours 1 Si at 1.64 Å, 1 Nb at 2.03 Å, 3 Na at 2.29–2.93 Å
O ×3 at 0.3104 0.8218 0.2499; neighbours 1 Si at 1.66 Å, 1 Nb at 1.99 Å, 3 Na at 2.45–2.57 Å
O ×3 at 0.3058 0.4839 0.7499; neighbours 1 Si at 1.64 Å, 1 Nb at 2.06 Å, 3 Na at 2.42–2.51 Å
Volume 517.4 Å³ per formula unit, formation energy -116.40 eV per formula unit

Gd3TaO7
Space group Pnma (No. 62), 44 atoms in the conventional cell
Cell: a = 7.458 Å, b = 10.646 Å, c = 7.464 Å
Gd ×4 at 0.5112 0.2500 0.2869; neighbours 8 O at 2.35–3.16 Å
Gd ×8 at 0.7504 0.9778 0.4591; neighbours 7 O at 2.25–2.60 Å
Ta ×4 at 0.4987 0.7500 0.2492; neighbours 6 O at 1.93–2.03 Å
O ×8 at 0.5372 0.3744 0.5484; neighbours 1 Ta at 2.03 Å, 3 Gd at 2.33–2.41 Å
O ×8 at 0.5419 0.8868 0.0858; neighbours 1 Ta at 1.93 Å, 3 Gd at 2.32–3.16 Å
O ×4 at 0.7480 0.2500 0.8341; neighbours 2 Ta at 1.94–1.99 Å, 2 Gd at 2.60 Å
O ×8 at 0.7561 0.3824 0.2286; neighbours 4 Gd at 2.25–2.37 Å
Volume 148.2 Å³ per formula unit, formation energy -40.56 eV per formula unit